# Relaxed crystal structures (calculated, ±1.2 kcal/mol per atom)

Pr3Tm3Mn23
Space group R3m (No. 160), 87 atoms in the conventional cell
Cell: a = 8.773 Å, c = 21.550 Å
Pr ×9 at 0.1993 0.3985 0.1001
Tm ×9 at 0.4694 0.9387 0.2360
Mn ×3 at 0.0000 0.0000 0.3228
Mn ×9 at 0.0992 0.9008 0.2254
Mn ×3 at 0.6667 0.3333 0.0089
Mn ×9 at 0.5684 0.4316 0.1082
Mn ×3 at 0.6667 0.3333 0.3322
Mn ×3 at 0.0000 0.0000 0.1202
Mn ×9 at 0.8264 0.1736 0.2926
Mn ×3 at 0.6667 0.3333 0.2134
Mn ×9 at 0.8395 0.1605 0.0394
Mn ×9 at 0.8314 0.6627 0.1685
Mn ×9 at 0.1691 0.3381 0.3308
Volume 478.8 Å³ per formula unit, formation energy -6 kcal/mol

Rb2HgC4N4
Space group R-3c (No. 167), 132 atoms in the conventional cell
Cell: a = 8.927 Å, c = 45.935 Å
Rb ×18 at 0.3333 0.0860 0.4167
Rb ×6 at 0.0000 0.0000 0.5000
Hg ×12 at 0.6667 0.3333 0.5180
C ×12 at 0.6667 0.3333 0.4708
C ×36 at 0.8481 0.2567 0.5353
N ×36 at 0.9401 0.2117 0.5448
N ×12 at 0.3333 0.6667 0.5545
Volume 264.2 Å³ per formula unit, formation energy -10 kcal/mol


# Relaxed crystal structures (±0.05 eV per atom)

### Mg14MnCo
Space group P-6m2 (No. 187), 16 atoms in the conventional cell
Cell: a = 6.238 Å, c = 9.925 Å
Mg ×3 at 0.6702 0.8351 0.0000; neighbours 10 Mg at 3.05–3.15 Å, 2 Mn at 3.12 Å
Mg ×3 at 0.6637 0.8319 0.5000; neighbours 10 Mg at 3.03–3.15 Å, 2 Co at 3.12 Å
Mg ×6 at 0.8269 0.1731 0.2581; neighbours 1 Co at 2.96 Å, 10 Mg at 3.00–3.24 Å, 1 Mn at 3.09 Å
Mg ×2 at 0.3333 0.6667 0.2470; neighbours 12 Mg at 3.05–3.12 Å
Mn ×1 at 0.6667 0.3333 0.0000; neighbours 12 Mg at 3.09–3.12 Å
Co ×1 at 0.6667 0.3333 0.5000; neighbours 12 Mg at 2.96–3.12 Å
Volume 334.4 Å³ per formula unit, formation energy 1.38 eV per formula unit

---

### Rb5K3H24Te4S4O40
Space group P1 (No. 1), 80 atoms in the conventional cell
Cell: a = 6.503 Å, b = 11.211 Å, c = 13.513 Å, α = 72.98 °, β = 89.89 °, γ = 89.88 °
K: neighbours 9 O at 2.78–3.18 Å
Rb: neighbours 9 O at 2.87–3.25 Å
Te: neighbours 6 O at 1.91 Å
H: neighbours 1 O at 0.98 Å
S: neighbours 4 O at 1.47 Å
O: neighbours 0 to 1 H at 0.98 Å, 0 to 1 Te at 1.91 Å, 0 to 2 Rb at 2.87–3.25 Å, 0 to 2 K at 2.78–3.18 Å, 0 to 1 S at 1.47 Å
Volume 941.9 Å³ per formula unit, formation energy -117.73 eV per formula unit

---

### Sr20P12BrO48F3
Space group P1 (No. 1), 84 atoms in the conventional cell
Cell: a = 7.241 Å, b = 9.732 Å, c = 16.854 Å, α = 90.05 °, β = 90.03 °, γ = 90.03 °
Sr: neighbours 6 to 9 O at 2.42–3.38 Å, 0 to 1 F at 2.39–2.48 Å, 0 to 1 Br at 2.96–3.29 Å
P: neighbours 4 O at 1.53 Å
Br: neighbours 6 Sr at 2.96–3.29 Å
O: neighbours 1 P at 1.53 Å, 3 to 4 Sr at 2.42–3.38 Å
F: neighbours 3 Sr at 2.39–2.48 Å
Volume 1187.7 Å³ per formula unit, formation energy -281.22 eV per formula unit

---

### Li4Co2MnO7
Space group P1 (No. 1), 28 atoms in the conventional cell
Cell: a = 4.853 Å, b = 4.964 Å, c = 9.822 Å, α = 100.27 °, β = 99.25 °, γ = 99.77 °
Li ×1 at 0.2950 0.5750 0.0822; neighbours 6 O at 2.01–2.16 Å
Li ×1 at 0.7112 0.4299 0.9256; neighbours 6 O at 1.97–2.11 Å
Li ×1 at 0.8571 0.7177 0.2295; neighbours 6 O at 1.91–2.20 Å
Li ×1 at 0.4258 0.8511 0.3730; neighbours 6 O at 1.96–2.26 Å
Li ×1 at 0.0087 0.9944 0.4985; neighbours 6 O at 1.99–2.19 Å
Li ×1 at 0.5617 0.1361 0.6240; neighbours 6 O at 1.95–2.27 Å
Li ×1 at 0.1344 0.2900 0.7646; neighbours 6 O at 1.93–2.30 Å
Li ×1 at 0.2818 0.5625 0.5634; neighbours 6 O at 1.96–2.11 Å
Mn ×1 at 0.0024 0.0041 0.0033; neighbours 6 O at 1.88–1.93 Å
Mn ×1 at 0.4250 0.8536 0.8494; neighbours 6 O at 1.82–2.01 Å
Co ×1 at 0.8554 0.7146 0.7113; neighbours 6 O at 1.86–2.00 Å
Co ×1 at 0.7157 0.4288 0.4310; neighbours 6 O at 1.89–1.95 Å
Co ×1 at 0.1444 0.2861 0.2892; neighbours 6 O at 1.87–1.98 Å
Co ×1 at 0.5732 0.1439 0.1454; neighbours 6 O at 1.88–1.95 Å
O ×1 at 0.9256 0.3294 0.1084; neighbours 1 Mn at 1.88 Å, 2 Co at 1.92–1.98 Å, 3 Li at 2.07–2.18 Å
O ×1 at 0.3518 0.1918 0.9707; neighbours 2 Mn at 1.89–2.00 Å, 1 Co at 1.95 Å, 3 Li at 2.09–2.30 Å
O ×1 at 0.4977 0.4682 0.2531; neighbours 3 Co at 1.89–1.95 Å, 3 Li at 2.01–2.16 Å
O ×1 at 0.0609 0.6119 0.3874; neighbours 2 Co at 1.87–1.92 Å, 4 Li at 1.91–2.09 Å
O ×1 at 0.6661 0.7670 0.5404; neighbours 2 Co at 1.86–1.90 Å, 4 Li at 1.99–2.05 Å
O ×1 at 0.2159 0.9231 0.6931; neighbours 1 Mn at 1.82 Å, 1 Co at 1.93 Å, 4 Li at 1.96–2.13 Å
O ×1 at 0.7824 0.0545 0.8307; neighbours 2 Mn at 1.90–1.93 Å, 1 Co at 1.99 Å, 3 Li at 2.04–2.27 Å
O ×1 at 0.6499 0.8112 0.0320; neighbours 2 Mn at 1.90–2.01 Å, 1 Co at 1.95 Å, 3 Li at 2.09–2.20 Å
O ×1 at 0.0794 0.6723 0.8928; neighbours 2 Mn at 1.91–1.93 Å, 1 Co at 2.00 Å, 3 Li at 2.08–2.16 Å
O ×1 at 0.2154 0.9492 0.1702; neighbours 1 Mn at 1.88 Å, 2 Co at 1.91–1.98 Å, 3 Li at 2.03–2.26 Å
O ×1 at 0.7868 0.0970 0.3143; neighbours 3 Co at 1.88–1.95 Å, 3 Li at 2.03–2.18 Å
O ×1 at 0.3587 0.2206 0.4518; neighbours 2 Co at 1.87–1.92 Å, 4 Li at 1.96–2.04 Å
O ×1 at 0.9078 0.3817 0.6062; neighbours 2 Co at 1.87–1.89 Å, 4 Li at 1.93–2.19 Å
O ×1 at 0.5099 0.5345 0.7583; neighbours 1 Mn at 1.82 Å, 1 Co at 1.93 Å, 4 Li at 1.97–2.25 Å
Volume 112.5 Å³ per formula unit, formation energy -26.70 eV per formula unit

---

### Hg
Space group C2/m (No. 12), 2 atoms in the conventional cell
Cell: a = 4.864 Å, b = 3.461 Å, c = 2.983 Å, β = 113.00 °
Hg ×2 at 0.5000 0.0000 0.5000; neighbours 6 Hg at 2.98 Å
Volume 23.1 Å³ per formula unit, formation energy 0.00 eV per formula unit

---

### Mg6MoCd
Space group Amm2 (No. 38), 16 atoms in the conventional cell
Cell: a = 4.445 Å, b = 7.717 Å, c = 9.315 Å
Mg ×4 at 0.5000 0.2631 0.1214; neighbours 2 Cd at 2.89 Å, 8 Mg at 3.01–3.27 Å, 2 Mo at 3.02–3.04 Å
Mg ×2 at 0.5000 0.5000 0.8602; neighbours 10 Mg at 2.94–3.26 Å, 2 Cd at 3.53 Å
Mg ×4 at 0.0000 0.2523 0.8783; neighbours 2 Cd at 2.85–3.20 Å, 8 Mg at 2.87–3.27 Å, 2 Mo at 2.95 Å
Mg ×2 at 0.0000 0.5000 0.6044; neighbours 10 Mg at 2.87–3.26 Å, 2 Mo at 3.04 Å
Cd ×2 at 0.0000 0.5000 0.1543; neighbours 10 Mg at 2.85–3.53 Å, 2 Mo at 3.07 Å
Mo ×2 at 0.5000 0.5000 0.3819; neighbours 10 Mg at 2.95–3.04 Å, 2 Cd at 3.07 Å
Volume 159.8 Å³ per formula unit, formation energy 1.44 eV per formula unit